# Crystal structure (calculated, from a machine-learned potential, ±0.05 eV per atom)

### LiScH2Se2O7
Space group P2/c (No. 13), 104 atoms in the conventional cell
Cell: a = 17.092 Å, b = 5.516 Å, c = 15.616 Å, β = 116.31 °
Li ×4 at 0.7820 0.3110 0.8263; neighbours 4 O at 1.93–1.95 Å
Li ×4 at 0.8129 0.1837 0.4501; neighbours 4 O at 1.94–1.98 Å
Sc ×2 at 0.5000 0.4322 0.7500; neighbours 6 O at 2.06–2.10 Å
Sc ×4 at 0.7563 0.9986 0.6286; neighbours 6 O at 2.03–2.13 Å
Sc ×2 at 0.0000 0.5000 0.5000; neighbours 6 O at 2.06–2.13 Å
H ×4 at 0.6766 0.9272 0.3452; neighbours 1 O at 0.98 Å
H ×4 at 0.7110 0.0909 0.2889; neighbours 1 O at 0.98 Å
H ×4 at 0.7535 0.5775 0.4589; neighbours 1 O at 0.98 Å
H ×4 at 0.6850 0.4221 0.3779; neighbours 1 O at 0.98 Å
Se ×4 at 0.6423 0.5019 0.6295; neighbours 3 O at 1.67–1.71 Å
Se ×4 at 0.5578 0.0677 0.4002; neighbours 3 O at 1.67 Å
Se ×4 at 0.9438 0.0046 0.8667; neighbours 3 O at 1.67–1.71 Å
Se ×4 at 0.8741 0.4918 0.6374; neighbours 3 O at 1.68–1.70 Å
O ×4 at 0.5819 0.4297 0.6853; neighbours 1 Se at 1.67 Å, 1 Sc at 2.06 Å
O ×4 at 0.5793 0.3056 0.3461; neighbours 1 Se at 1.69 Å, 1 Sc at 2.09 Å
O ×4 at 0.5796 0.8362 0.3436; neighbours 1 Se at 1.69 Å, 1 Sc at 2.10 Å
O ×4 at 0.6476 0.0639 0.5049; neighbours 1 Se at 1.67 Å, 1 Sc at 2.03 Å
O ×4 at 0.8635 0.9456 0.7587; neighbours 1 Se at 1.67 Å, 1 Sc at 2.07 Å
O ×4 at 0.7915 0.6886 0.5750; neighbours 1 Se at 1.70 Å, 1 Sc at 2.11 Å
O ×4 at 0.6846 0.7733 0.6783; neighbours 1 Se at 1.69 Å, 1 Sc at 2.12 Å
O ×4 at 0.7304 0.3174 0.6876; neighbours 1 Se at 1.71 Å, 1 Li at 1.94 Å, 1 Sc at 2.12 Å
O ×4 at 0.8315 0.2240 0.5829; neighbours 1 Se at 1.70 Å, 1 Li at 1.97 Å, 1 Sc at 2.13 Å
O ×4 at 0.9427 0.5511 0.5899; neighbours 1 Se at 1.68 Å, 1 Sc at 2.06 Å
O ×4 at 0.9216 0.8047 0.9368; neighbours 1 Se at 1.71 Å, 1 Li at 1.96 Å, 1 Sc at 2.10 Å
O ×4 at 0.9077 0.2649 0.8954; neighbours 1 Se at 1.70 Å, 1 Li at 1.95 Å, 1 Sc at 2.13 Å
O ×4 at 0.7309 0.9882 0.3458; neighbours 2 H at 0.98 Å, 2 Li at 1.94–1.95 Å
O ×4 at 0.7445 0.4856 0.4015; neighbours 2 H at 0.98 Å, 2 Li at 1.93–1.98 Å
Volume 165.0 Å³ per formula unit, formation energy -23.41 eV per formula unit